## Relaxed crystal structures (computed, machine-learned potential, ±3 kJ/mol per atom)

CsW3Br3Cl4
Space group P-31c (No. 163), 44 atoms in the conventional cell
Cell: a = 9.982 Å, c = 14.636 Å
Cs ×2 at 0.0000 0.0000 0.0000; neighbours 6 Br at 3.54 Å, 6 Cl at 4.41 Å
Cs ×2 at 0.3333 0.6667 0.7500; neighbours 8 Cl at 3.75–4.30 Å, 6 Br at 3.86 Å
W ×12 at 0.1815 0.5162 0.1775; neighbours 4 Cl at 2.47–2.50 Å, 1 Br at 2.58 Å, 4 W at 2.59–2.62 Å
Br ×12 at 0.0465 0.6932 0.9160; neighbours 1 W at 2.58 Å, 2 Cs at 3.54–3.86 Å
Cl ×12 at 0.6238 0.6713 0.3208; neighbours 3 W at 2.48–2.50 Å, 2 Cs at 3.75–4.41 Å
Cl ×4 at 0.6667 0.3333 0.9565; neighbours 3 W at 2.47 Å, 1 Cs at 4.30 Å
Volume 315.8 Å³ per formula unit, formation energy -1053 kJ/mol

KIn2F7
Space group Immm (No. 71), 40 atoms in the conventional cell
Cell: a = 6.609 Å, b = 8.120 Å, c = 10.708 Å
K ×2 at 0.5000 0.5000 0.5000; neighbours 8 F at 2.73 Å
K ×2 at 0.5000 0.0000 0.5000; neighbours 10 F at 2.80–2.95 Å
In ×8 at 0.0000 0.7466 0.3081; neighbours 7 F at 2.06–2.16 Å
F ×16 at 0.6889 0.7307 0.3559; neighbours 2 In at 2.12–2.16 Å, 2 K at 2.73–2.95 Å
F ×4 at 0.0000 0.5000 0.2613; neighbours 2 In at 2.06 Å, 1 K at 2.80 Å
F ×4 at 0.5000 0.5000 0.1675; neighbours 2 In at 2.07 Å
F ×4 at 0.5000 0.7979 0.0000; neighbours 2 In at 2.09 Å
Volume 143.7 Å³ per formula unit, formation energy -2752 kJ/mol

CaNdMn2O6
Space group Pm (No. 6), 60 atoms in the conventional cell
Cell: a = 7.583 Å, b = 7.561 Å, c = 11.967 Å, β = 107.99 °
Ca ×1 at 0.4684 0.5000 0.9866; neighbours 10 O at 2.34–3.06 Å
Ca ×1 at 0.8637 0.0000 0.6784; neighbours 10 O at 2.35–3.05 Å
Ca ×1 at 0.6949 0.0000 0.3540; neighbours 10 O at 2.36–3.08 Å
Ca ×1 at 0.3045 0.5000 0.6488; neighbours 10 O at 2.36–3.12 Å
Ca ×1 at 0.1378 0.5000 0.3242; neighbours 10 O at 2.35–3.03 Å
Ca ×1 at 0.0254 0.0000 0.0130; neighbours 10 O at 2.35–3.09 Å
Nd ×1 at 0.3504 0.0000 0.6799; neighbours 12 O at 2.34–3.19 Å
Nd ×1 at 0.9805 0.5000 0.9895; neighbours 12 O at 2.34–3.16 Å
Nd ×1 at 0.8077 0.5000 0.6571; neighbours 12 O at 2.34–3.17 Å
Nd ×1 at 0.1940 0.0000 0.3416; neighbours 12 O at 2.35–3.20 Å
Nd ×1 at 0.6456 0.5000 0.3154; neighbours 12 O at 2.35–3.24 Å
Nd ×1 at 0.5274 0.0000 0.0114; neighbours 12 O at 2.34–3.19 Å
Mn ×2 at 0.1666 0.2507 0.8333; neighbours 6 O at 1.92–1.94 Å
Mn ×2 at 0.6662 0.2501 0.8332; neighbours 6 O at 1.93 Å
Mn ×2 at 0.5005 0.7494 0.4999; neighbours 6 O at 1.93 Å
Mn ×2 at 0.9998 0.7500 0.4999; neighbours 6 O at 1.93 Å
Mn ×2 at 0.8339 0.7517 0.1671; neighbours 6 O at 1.92–1.95 Å
Mn ×2 at 0.3332 0.2502 0.1663; neighbours 6 O at 1.93–1.95 Å
O ×1 at 0.1943 0.5000 0.8128; neighbours 2 Mn at 1.92 Å, 2 Ca at 2.36–2.44 Å, 2 Nd at 2.95–3.04 Å
O ×2 at 0.4284 0.2089 0.8564; neighbours 2 Mn at 1.93 Å, 2 Nd at 2.38–2.56 Å, 1 Ca at 2.66 Å
O ×2 at 0.7864 0.2088 0.0001; neighbours 2 Mn at 1.94 Å, 1 Ca at 2.37 Å, 2 Nd at 2.56–2.67 Å
O ×1 at 0.6605 0.5000 0.8664; neighbours 2 Mn at 1.93 Å, 2 Ca at 2.34–3.12 Å, 2 Nd at 2.42–3.04 Å
O ×1 at 0.6733 0.0000 0.8003; neighbours 2 Mn at 1.94 Å, 2 Ca at 2.35–3.07 Å, 2 Nd at 2.43–3.05 Å
O ×2 at 0.5453 0.7080 0.6667; neighbours 2 Mn at 1.94 Å, 1 Ca at 2.37 Å, 2 Nd at 2.57–2.69 Å
O ×2 at 0.9054 0.7093 0.8118; neighbours 2 Mn at 1.93 Å, 2 Nd at 2.37–2.57 Å, 1 Ca at 2.68 Å
O ×1 at 0.1392 0.0000 0.8513; neighbours 2 Mn at 1.93 Å, 2 Ca at 2.35–2.44 Å, 2 Nd at 2.97 Å
O ×1 at 0.5384 0.5000 0.4799; neighbours 2 Mn at 1.93 Å, 2 Nd at 2.35–2.45 Å, 2 Ca at 3.03–3.07 Å
O ×2 at 0.7643 0.2161 0.5289; neighbours 2 Mn at 1.94 Å, 2 Ca at 2.37–2.58 Å, 2 Nd at 2.60–3.24 Å
O ×2 at 0.1207 0.7833 0.6664; neighbours 2 Mn at 1.94 Å, 2 Nd at 2.36–3.17 Å, 2 Ca at 2.58–2.60 Å
O ×1 at 0.9787 0.5000 0.5239; neighbours 2 Mn at 1.93 Å, 2 Nd at 2.34–2.95 Å, 2 Ca at 2.46–2.99 Å
O ×1 at 0.0229 0.0000 0.4756; neighbours 2 Mn at 1.93 Å, 2 Nd at 2.35–2.90 Å, 2 Ca at 2.46–3.03 Å
O ×2 at 0.8773 0.7165 0.3336; neighbours 2 Mn at 1.93 Å, 2 Nd at 2.36–3.20 Å, 2 Ca at 2.59 Å
O ×2 at 0.2369 0.7171 0.4724; neighbours 2 Mn at 1.94 Å, 2 Ca at 2.36–2.60 Å, 2 Nd at 2.61–3.19 Å
O ×1 at 0.4632 0.0000 0.5182; neighbours 2 Mn at 1.94 Å, 2 Nd at 2.34–2.44 Å, 2 Ca at 3.01–3.05 Å
O ×1 at 0.8666 0.5000 0.1503; neighbours 2 Mn at 1.94 Å, 2 Nd at 2.34–2.96 Å, 2 Ca at 2.43–3.05 Å
O ×2 at 0.0953 0.2133 0.1908; neighbours 2 Mn at 1.93 Å, 2 Nd at 2.36–3.16 Å, 2 Ca at 2.59–2.65 Å
O ×2 at 0.4560 0.2109 0.3330; neighbours 2 Mn at 1.94 Å, 1 Ca at 2.37 Å, 2 Nd at 2.57–2.66 Å
O ×1 at 0.3188 0.5000 0.1962; neighbours 2 Mn at 1.93 Å, 2 Ca at 2.35–3.06 Å, 2 Nd at 2.45–2.96 Å
O ×1 at 0.3461 0.0000 0.1378; neighbours 2 Mn at 1.93 Å, 2 Nd at 2.34–3.00 Å, 2 Ca at 2.43–3.08 Å
O ×2 at 0.2134 0.7127 0.9999; neighbours 2 Mn at 1.93 Å, 2 Nd at 2.36–3.19 Å, 2 Ca at 2.56–2.63 Å
O ×2 at 0.5703 0.7110 0.1403; neighbours 2 Mn at 1.94 Å, 1 Ca at 2.38 Å, 2 Nd at 2.55–2.64 Å
O ×1 at 0.7978 0.0000 0.1873; neighbours 2 Mn at 1.92 Å, 2 Ca at 2.36–3.09 Å, 2 Nd at 2.44–3.00 Å
Volume 108.8 Å³ per formula unit, formation energy -2696 kJ/mol

NaSrSnSbO6
Space group F-43m (No. 216), 40 atoms in the conventional cell
Cell: a = 7.920 Å
Na ×4 at 0.2500 0.2500 0.2500; neighbours 12 O at 2.80 Å
Sr ×4 at 0.7500 0.7500 0.7500; neighbours 12 O at 2.80 Å
Sn ×4 at 0.0000 0.0000 0.0000; neighbours 6 O at 2.01 Å
Sb ×4 at 0.0000 0.0000 0.5000; neighbours 6 O at 1.95 Å
O ×24 at 0.7458 0.0000 0.0000; neighbours 1 Sb at 1.95 Å, 1 Sn at 2.01 Å, 2 Sr at 2.80 Å, 2 Na at 2.80 Å
Volume 124.2 Å³ per formula unit, formation energy -2101 kJ/mol
Same arrangement of atoms: NaPrHfTiO6, SrEuCrBiO6, BaTbEuVO6, PrEuCrZrO6